# Lowest-energy products of mixtures of solids, 0 K (calculated)

Li2S + Ho2S3 ⟶ 2 LiHoS2
Formation energies (kcal/mol): Li2S -106.86; Ho2S3 -276.01; LiHoS2 -196.22.
ΔE = 2×(-196.22) − 1×(-106.86) − 1×(-276.01) ≈ -10 ± 4 kcal/mol

La2O3 + Zr: no products of lower energy found

HoN + Si3N4: no products of lower energy found

BeS + Lu2S3: no products of lower energy found

Ge3N4 + PmN: no products of lower energy found

2 ReF7 + 7 Zn ⟶ 2 Re + 7 ZnF2
Formation energies (kcal/mol): ReF7 -355.36; Zn 0.00; Re 0.00; ZnF2 -184.64.
ΔE = 2×(0.00) + 7×(-184.64) − 2×(-355.36) − 7×(0.00) ≈ -582 ± 10 kcal/mol

---

Li2S + MoS2: no products of lower energy found

Er2Te3 + Mn: no products of lower energy found

Dy2S3 + TcS2: no products of lower energy found

K2Te + Al: no products of lower energy found

RuSe2 + MgSe: no products of lower energy found

FeBr3 + Al -> Fe + AlBr3
Formation energies (kcal/mol): FeBr3 −60.5; Al 0.0; Fe 0.0; AlBr3 −118.9.
ΔE = 1×(0.0) + 1×(−118.9) − 1×(−60.5) − 1×(0.0) ≈ −58 ± 2 kcal/mol

---

# LiJS2, J = Sm, Gd, Ho and Er, space group P4/mmm (No. 123) (±0.7 kcal/mol per atom)

compound  a (Å)  c (Å)  volume per formula unit (Å³)  J–S distance (Å)  formation energy from the elements (kcal/mol)
LiSmS2    3.962  5.363  84.2                          2.68              -185
LiGdS2    3.922  5.331  82.0                          2.67              -186
LiHoS2    3.876  5.247  78.8                          2.62              -189
LiErS2    3.860  5.232  78.0                          2.62              -190

---

# Reaction energies between solids at 0 K

Li2S + Al2S3 ⟶ 2 LiAlS2   -23 ± 4 kcal/mol
ZrF4 + YF3 ⟶ YZrF7   4 ± 1.5 kcal/mol
MnCl2 + NaCl ⟶ NaMnCl3   0 ± 0.8 kcal/mol
Cr2S3 + 3 BaS ⟶ Ba3Cr2S6   -3 ± 6 kcal/mol
SiO2 + 3 CdO ⟶ Cd3SiO5   -9 ± 3 kcal/mol
Cs2Se + 5 Ag2Se ⟶ 2 CsAg5Se3   -36 ± 12 kcal/mol

---

# Polymorphs of Li2SO4 (±1.1 kcal/mol)

a) Cmcm, 66.7 Å³ per formula unit, energy above the lowest 5.7 kcal/mol; a = 5.452 Å, b = 8.076 Å, c = 6.060 Å
   Li: 4 to 6 O at 1.94–2.18 Å
   S: 4 O at 1.46–1.48 Å
   O: 1 S at 1.46–1.48 Å, 2 to 3 Li at 1.94–2.18 Å
b) P2_1/c, 80.3 Å³ per formula unit, energy above the lowest 0.0 kcal/mol; a = 8.398 Å, b = 4.925 Å, c = 8.156 Å, β = 107.8 °
   Li: 4 O at 1.90–1.97 Å
   S: 4 O at 1.47 Å
   O: 1 S at 1.47 Å, 2 Li at 1.90–1.97 Å
c) P1, 77.3 Å³ per formula unit, energy above the lowest 6.9 kcal/mol; a = 4.989 Å, b = 5.161 Å, c = 6.085 Å, α = 93.6 °, β = 97.7 °, γ = 93.4 °
   Li: 4 to 5 O at 1.86–2.32 Å
   S: 4 O at 1.45–1.50 Å
   O: 1 S at 1.45–1.50 Å, 1 to 3 Li at 1.86–2.32 Å
d) I-42m, 78.7 Å³ per formula unit, energy above the lowest 1.5 kcal/mol; a = 4.674 Å, c = 7.202 Å
   Li: 4 O at 1.96 Å
   S: 4 O at 1.47 Å
   O: 1 S at 1.47 Å, 2 Li at 1.96 Å

---

# Reaction energies between solids at 0 K

3 Li2S + 2 YCl3 = 6 LiCl + Y2S3   -259 ± 40 kJ/mol
3 Na2Se + 2 LuBr3 = 6 NaBr + Lu2Se3   -515 ± 50 kJ/mol

---

# Bond lengths by coordination number

bond: Li–S, Na–S, K–S, Rb–S, Cs–S
neighbours: 6, 6, 6, 6, 6
average length, median (Å): 2.63, 2.90, 3.22, 3.31, 3.46
average length, middle 80% (Å): 2.53–2.75, 2.81–3.01, 3.11–3.36, 3.26–3.46, 3.41–3.64
crystals: 125, 128, 88, 50, 40
example: Li10SnP2S12, NaNb6S8, K2Hg3S4, RbErS2, Cs3SbS3

---

- Li(I)–S: neighbours 4, average length, median 2.44 Å, average length, middle 80% 2.39–2.51 Å, crystals 11, example CsLiZnS2
- Li(I)–S: neighbours 6, average length, median 2.74 Å, average length, middle 80% 2.63–2.81 Å, crystals 7, example LiNdS2